Relaxed crystal structures (calculated, from a machine-learned potential, ±0.03 eV/atom)

Na2FeS2O12
Space group P1 (No. 1), 34 atoms in the conventional cell
Cell: a = 5.080 Å, b = 8.339 Å, c = 11.419 Å, α = 89.86 °, β = 88.25 °, γ = 89.81 °
Na ×1 at 0.2692 0.9401 0.6356; neighbours 7 O at 2.26–3.03 Å
Na ×1 at 0.7669 0.0329 0.3780; neighbours 6 O at 2.25–3.05 Å
Na ×1 at 0.7660 0.4656 0.8780; neighbours 7 O at 2.25–3.04 Å
Na ×1 at 0.2683 0.5626 0.1353; neighbours 7 O at 2.26–3.00 Å
Fe ×1 at 0.1865 0.0696 0.9889; neighbours 5 O at 1.87–2.05 Å
Fe ×1 at 0.1857 0.4306 0.4886; neighbours 5 O at 1.87–2.05 Å
S ×1 at 0.2740 0.7199 0.8960; neighbours 4 O at 1.45–1.55 Å
S ×1 at 0.6748 0.2227 0.1060; neighbours 4 O at 1.44–1.52 Å
S ×1 at 0.6755 0.2767 0.6060; neighbours 4 O at 1.44–1.52 Å
S ×1 at 0.2767 0.7806 0.3961; neighbours 4 O at 1.45–1.55 Å
O ×1 at 0.1680 0.7741 0.7865; neighbours 1 S at 1.45 Å, 1 Na at 2.26 Å
O ×1 at 0.8064 0.1973 0.2141; neighbours 1 S at 1.44 Å, 1 Na at 2.32 Å
O ×1 at 0.8061 0.3011 0.7143; neighbours 1 S at 1.44 Å, 1 Na at 2.32 Å
O ×1 at 0.1703 0.7289 0.2863; neighbours 1 S at 1.45 Å, 1 Na at 2.26 Å
O ×1 at 0.3199 0.2401 0.8721; neighbours 1 O at 1.32 Å, 1 Fe at 2.05 Å, 1 Na at 2.95 Å
O ×1 at 0.7252 0.7050 0.1415; neighbours 1 O at 1.20 Å, 2 Na at 2.61–3.00 Å
O ×1 at 0.7232 0.7932 0.6414; neighbours 1 O at 1.20 Å, 2 Na at 2.61–3.03 Å
O ×1 at 0.3208 0.2612 0.3716; neighbours 1 O at 1.32 Å, 1 Fe at 2.05 Å, 1 Na at 2.96 Å
O ×1 at 0.1481 0.5728 0.9404; neighbours 1 S at 1.47 Å, 2 Na at 2.27–2.33 Å
O ×1 at 0.6271 0.3892 0.0767; neighbours 1 S at 1.45 Å, 2 Na at 2.40–2.44 Å
O ×1 at 0.6307 0.1104 0.5762; neighbours 1 S at 1.45 Å, 2 Na at 2.41–2.43 Å
O ×1 at 0.1519 0.9282 0.4408; neighbours 1 S at 1.47 Å, 2 Na at 2.27–2.32 Å
O ×1 at 0.5580 0.7038 0.8920; neighbours 1 S at 1.45 Å, 1 Na at 2.25 Å
O ×1 at 0.4186 0.1332 0.1093; neighbours 1 S at 1.50 Å, 1 Fe at 1.92 Å
O ×1 at 0.4177 0.3655 0.6093; neighbours 1 S at 1.50 Å, 1 Fe at 1.92 Å
O ×1 at 0.5608 0.7948 0.3922; neighbours 1 S at 1.45 Å, 1 Na at 2.25 Å
O ×1 at 0.2056 0.8460 0.9913; neighbours 1 S at 1.55 Å, 1 Fe at 1.87 Å, 1 Na at 2.90 Å
O ×1 at 0.8360 0.1508 0.0051; neighbours 1 S at 1.52 Å, 1 Fe at 1.91 Å, 1 Na at 3.02 Å
O ×1 at 0.8358 0.3501 0.5054; neighbours 1 S at 1.52 Å, 1 Fe at 1.91 Å, 1 Na at 3.05 Å
O ×1 at 0.2068 0.6539 0.4909; neighbours 1 S at 1.55 Å, 1 Fe at 1.87 Å, 1 Na at 2.93 Å
O ×1 at 0.7349 0.6497 0.6484; neighbours 1 O at 1.20 Å, 1 Na at 3.04 Å
O ×1 at 0.2728 0.3983 0.3187; neighbours 1 O at 1.32 Å, 1 Fe at 2.00 Å, 1 Na at 2.50 Å
O ×1 at 0.2783 0.1026 0.8194; neighbours 1 O at 1.32 Å, 1 Fe at 2.00 Å, 1 Na at 2.50 Å
O ×1 at 0.7335 0.8485 0.1476; neighbours 1 O at 1.20 Å
Volume 241.8 Å³ per formula unit, formation energy -1.360 eV/atom

---

Na2Fe3SbO8
Space group Pmn2_1 (No. 31), 28 atoms in the conventional cell
Cell: a = 3.000 Å, b = 9.263 Å, c = 10.774 Å
Na ×2 at 0.0000 0.5191 0.8466; neighbours 8 O at 2.35–2.70 Å
Na ×2 at 0.0000 0.0046 0.6415; neighbours 8 O at 2.35–2.74 Å
Fe ×2 at 0.0000 0.1787 0.4011; neighbours 6 O at 1.98–2.26 Å
Fe ×2 at 0.0000 0.6638 0.0996; neighbours 6 O at 1.97–2.07 Å
Fe ×2 at 0.0000 0.6801 0.6272; neighbours 6 O at 1.91–2.20 Å
Sb ×2 at 0.0000 0.1955 0.8866; neighbours 6 O at 1.93–2.02 Å
O ×2 at 0.0000 0.2690 0.7186; neighbours 1 Sb at 1.93 Å, 2 Fe at 2.07 Å, 2 Na at 2.59–2.70 Å
O ×2 at 0.0000 0.7795 0.7822; neighbours 3 Fe at 1.91–2.01 Å, 2 Na at 2.51–2.58 Å
O ×2 at 0.0000 0.1735 0.0652; neighbours 1 Sb at 1.94 Å, 2 Fe at 2.13 Å, 2 Na at 2.38 Å
O ×2 at 0.0000 0.6658 0.4238; neighbours 2 Sb at 2.02 Å, 1 Fe at 2.20 Å, 2 Na at 2.42 Å
O ×2 at 0.0000 0.9427 0.3497; neighbours 2 Sb at 2.01 Å, 1 Fe at 2.26 Å, 2 Na at 2.74 Å
O ×2 at 0.0000 0.4537 0.1570; neighbours 3 Fe at 1.97–2.04 Å, 2 Na at 2.55 Å
O ×2 at 0.0000 0.8642 0.0166; neighbours 3 Fe at 1.99–2.06 Å, 2 Na at 2.35 Å
O ×2 at 0.0000 0.3697 0.4843; neighbours 3 Fe at 1.97 Å, 2 Na at 2.35 Å
Volume 149.7 Å³ per formula unit, formation energy -1.768 eV/atom

---

NaFeSe2O6
Space group Pnma (No. 62), 40 atoms in the conventional cell
Cell: a = 12.441 Å, b = 5.351 Å, c = 7.863 Å
Na ×4 at 0.8882 0.2500 0.9884; neighbours 8 O at 2.44–2.81 Å
Fe ×4 at 0.5994 0.2500 0.7984; neighbours 6 O at 1.96–2.03 Å
Se ×4 at 0.5692 0.2500 0.2116; neighbours 3 O at 1.69 Å
Se ×4 at 0.2930 0.2500 0.9920; neighbours 3 O at 1.69 Å
O ×8 at 0.5018 0.0083 0.3012; neighbours 1 Se at 1.69 Å, 1 Fe at 2.03 Å, 2 Na at 2.44–2.53 Å
O ×4 at 0.5191 0.2500 0.0125; neighbours 1 Se at 1.69 Å, 1 Fe at 1.96 Å
O ×8 at 0.2899 0.0022 0.1267; neighbours 1 Se at 1.70 Å, 1 Fe at 2.02 Å, 1 Na at 2.75 Å
O ×4 at 0.1611 0.2500 0.9380; neighbours 1 Se at 1.69 Å, 1 Fe at 2.01 Å, 2 Na at 2.81 Å
Volume 130.9 Å³ per formula unit, formation energy -1.373 eV/atom

---

NaFeSe2O8
Space group C2/m (No. 12), 24 atoms in the conventional cell
Cell: a = 8.164 Å, b = 5.426 Å, c = 7.061 Å, β = 92.07 °
Na ×2 at 0.0000 0.0000 0.5000; neighbours 6 O at 2.39–2.48 Å
Fe ×2 at 0.5000 0.5000 0.0000; neighbours 6 O at 1.96–2.02 Å
Se ×4 at 0.1352 0.5000 0.7740; neighbours 4 O at 1.60–1.65 Å
O ×4 at 0.2165 0.5000 0.5715; neighbours 1 Se at 1.60 Å, 1 Na at 2.39 Å
O ×4 at 0.7383 0.5000 0.0403; neighbours 1 Se at 1.64 Å, 1 Fe at 1.96 Å
O ×8 at 0.9827 0.7461 0.2077; neighbours 1 Se at 1.65 Å, 1 Fe at 2.02 Å, 1 Na at 2.48 Å
Volume 156.3 Å³ per formula unit, formation energy -1.217 eV/atom

---

NaFeSi2O6
Space group C2/c (No. 15), 40 atoms in the conventional cell
Cell: a = 9.623 Å, b = 8.750 Å, c = 5.279 Å, β = 107.49 °
Na ×4 at 0.0000 0.2991 0.7500; neighbours 8 O at 2.38–2.82 Å
Fe ×4 at 0.0000 0.8995 0.7500; neighbours 6 O at 1.93–2.10 Å
Si ×8 at 0.7908 0.5897 0.7364; neighbours 4 O at 1.60–1.64 Å
O ×8 at 0.6140 0.5790 0.6385; neighbours 1 Si at 1.63 Å, 2 Fe at 2.02–2.10 Å, 1 Na at 2.38 Å
O ×8 at 0.8586 0.7568 0.8025; neighbours 1 Si at 1.60 Å, 1 Fe at 1.93 Å, 1 Na at 2.40 Å
O ×8 at 0.8527 0.5082 0.5133; neighbours 2 Si at 1.63 Å, 2 Na at 2.42–2.82 Å
Volume 106.0 Å³ per formula unit, formation energy -2.711 eV/atom

---

NaFe3Si3O10
Space group P-1 (No. 2), 68 atoms in the conventional cell
Cell: a = 8.860 Å, b = 9.650 Å, c = 10.276 Å, α = 64.90 °, β = 83.73 °, γ = 66.05 °
Na ×2 at 0.6119 0.6337 0.5772; neighbours 8 O at 2.34–2.99 Å
Na ×2 at 0.6297 0.6131 0.0485; neighbours 8 O at 2.36–3.01 Å
Fe ×2 at 0.1512 0.1786 0.0521; neighbours 6 O at 2.01–2.18 Å
Fe ×2 at 0.8215 0.8525 0.4669; neighbours 6 O at 1.98–2.23 Å
Fe ×2 at 0.2637 0.2623 0.7435; neighbours 6 O at 1.96–2.10 Å
Fe ×2 at 0.9397 0.9342 0.1586; neighbours 6 O at 2.10–2.17 Å
Fe ×2 at 0.9346 0.9418 0.6536; neighbours 6 O at 2.05–2.20 Å
Fe ×1 at 0.5000 0.0000 0.0000; neighbours 6 O at 1.99–2.07 Å
Fe ×1 at 0.0000 0.5000 0.5000; neighbours 6 O at 1.98–2.11 Å
Si ×2 at 0.4471 0.0537 0.2983; neighbours 4 O at 1.61–1.67 Å
Si ×2 at 0.2244 0.6614 0.0611; neighbours 4 O at 1.60–1.65 Å
Si ×2 at 0.3422 0.7659 0.2490; neighbours 4 O at 1.61–1.65 Å
Si ×2 at 0.6684 0.2360 0.2422; neighbours 4 O at 1.60–1.64 Å
Si ×2 at 0.0457 0.4427 0.2037; neighbours 4 O at 1.62–1.66 Å
Si ×2 at 0.2412 0.6608 0.5482; neighbours 4 O at 1.62–1.65 Å
O ×2 at 0.2747 0.0667 0.9189; neighbours 4 Fe at 1.96–2.14 Å
O ×2 at 0.3753 0.6795 0.4244; neighbours 2 Si at 1.63 Å, 2 Na at 2.54–2.99 Å
O ×2 at 0.8267 0.0686 0.7921; neighbours 1 Si at 1.61 Å, 3 Fe at 2.16–2.18 Å
O ×2 at 0.9351 0.1663 0.9895; neighbours 1 Si at 1.60 Å, 3 Fe at 2.12–2.16 Å
O ×2 at 0.6651 0.3657 0.3073; neighbours 2 Si at 1.64 Å, 2 Na at 2.61–2.66 Å
O ×2 at 0.1308 0.3975 0.8545; neighbours 1 Si at 1.63 Å, 2 Fe at 2.03–2.18 Å, 1 Na at 2.39 Å
O ×2 at 0.9258 0.1709 0.4922; neighbours 1 Si at 1.62 Å, 3 Fe at 2.10–2.23 Å
O ×2 at 0.3949 0.1246 0.6346; neighbours 1 Si at 1.63 Å, 2 Fe at 2.02–2.17 Å, 1 Na at 2.41 Å
O ×2 at 0.1661 0.9304 0.7123; neighbours 1 Si at 1.60 Å, 3 Fe at 2.13–2.16 Å
O ×2 at 0.8879 0.6062 0.6342; neighbours 1 Si at 1.63 Å, 2 Fe at 2.00–2.14 Å, 1 Na at 2.46 Å
O ×2 at 0.9316 0.7264 0.3402; neighbours 4 Fe at 1.96–2.10 Å
O ×2 at 0.0389 0.2865 0.1865; neighbours 1 Si at 1.62 Å, 2 Fe at 2.01–2.05 Å
O ×2 at 0.6060 0.8827 0.8713; neighbours 1 Si at 1.63 Å, 2 Fe at 2.01–2.13 Å, 1 Na at 2.40 Å
O ×2 at 0.6806 0.3700 0.7960; neighbours 2 Si at 1.63–1.65 Å, 2 Na at 2.47–3.01 Å
O ×2 at 0.4950 0.8014 0.7032; neighbours 2 Si at 1.62–1.67 Å, 1 Na at 2.34 Å
O ×2 at 0.1852 0.4998 0.0981; neighbours 2 Si at 1.61–1.66 Å, 1 Na at 2.36 Å
O ×2 at 0.7051 0.9534 0.6013; neighbours 1 Si at 1.61 Å, 2 Fe at 1.98–2.11 Å
O ×2 at 0.3548 0.6601 0.9341; neighbours 2 Si at 1.64 Å, 2 Na at 2.51–2.61 Å
O ×2 at 0.5073 0.7840 0.1731; neighbours 1 Si at 1.62 Å, 2 Fe at 2.07–2.09 Å, 1 Na at 2.36 Å
O ×2 at 0.2185 0.4943 0.5698; neighbours 1 Si at 1.62 Å, 2 Fe at 2.10 Å, 1 Na at 2.38 Å
Volume 181.3 Å³ per formula unit, formation energy -2.510 eV/atom

---

NaFe2Si6O15
Space group Cmce (No. 64), 192 atoms in the conventional cell
Cell: a = 14.344 Å, b = 17.035 Å, c = 10.068 Å
Na ×8 at 0.7500 0.7840 0.2500; neighbours 6 O at 2.29–2.70 Å
Fe ×8 at 0.7548 0.0000 0.0000; neighbours 4 O at 1.98 Å
Fe ×8 at 0.7500 0.0967 0.2500; neighbours 6 O at 1.93–2.09 Å
Si ×16 at 0.6076 0.8701 0.0122; neighbours 4 O at 1.60–1.64 Å
Si ×16 at 0.6102 0.9305 0.3045; neighbours 4 O at 1.60–1.63 Å
Si ×16 at 0.6084 0.8115 0.5428; neighbours 4 O at 1.58–1.63 Å
O ×16 at 0.6214 0.7776 0.9874; neighbours 2 Si at 1.61–1.63 Å
O ×16 at 0.6725 0.9207 0.9158; neighbours 1 Si at 1.60 Å, 2 Fe at 1.98–2.03 Å
O ×16 at 0.6402 0.8886 0.1653; neighbours 2 Si at 1.63 Å, 1 Na at 2.53 Å
O ×16 at 0.6696 0.0076 0.3358; neighbours 1 Si at 1.60 Å, 2 Fe at 1.98–2.09 Å
O ×16 at 0.6388 0.8657 0.4163; neighbours 2 Si at 1.63 Å, 1 Na at 2.70 Å
O ×16 at 0.6737 0.8239 0.6678; neighbours 1 Si at 1.58 Å, 1 Fe at 1.93 Å, 1 Na at 2.29 Å
O ×8 at 0.5000 0.8945 0.9963; neighbours 2 Si at 1.61 Å
O ×8 at 0.5000 0.9465 0.3056; neighbours 2 Si at 1.60 Å
O ×8 at 0.5000 0.8271 0.5758; neighbours 2 Si at 1.61 Å
Volume 307.5 Å³ per formula unit, formation energy -2.824 eV/atom

---

Na3Fe5Si10O30
Space group P1 (No. 1), 96 atoms in the conventional cell
Cell: a = 6.455 Å, b = 7.316 Å, c = 22.135 Å, α = 85.99 °, β = 85.99 °, γ = 85.14 °
Na: neighbours 8 O at 2.30–2.90 Å
Fe: neighbours 6 O at 1.79–2.22 Å
Si: neighbours 4 O at 1.58–1.67 Å
O: neighbours 1 to 2 Si at 1.58–1.67 Å, 0 to 2 Fe at 1.79–2.22 Å, 0 to 2 Na at 2.30–2.90 Å
Volume 518.4 Å³ per formula unit, formation energy -2.593 eV/atom